Relaxed crystal structures (computed, ±0.05 eV/atom)

Sr3CrF12
Space group P1 (No. 1), 16 atoms in the conventional cell
Cell: a = 4.748 Å, b = 7.278 Å, c = 7.488 Å, α = 64.92 °, β = 77.21 °, γ = 75.49 °
Sr ×1 at 0.1117 0.4655 0.9669
Sr ×1 at 0.0695 0.0364 0.5332
Sr ×1 at 0.4520 0.5152 0.3653
Cr ×1 at 0.8807 0.9959 0.0439
F ×1 at 0.9543 0.1260 0.1918
F ×1 at 0.8736 0.8514 0.8896
F ×1 at 0.6413 0.7506 0.6566
F ×1 at 0.5687 0.4947 0.0508
F ×1 at 0.5329 0.1427 0.5271
F ×1 at 0.7206 0.5466 0.6713
F ×1 at 0.2191 0.8279 0.1032
F ×1 at 0.1964 0.6689 0.6019
F ×1 at 0.5341 0.1589 0.9850
F ×1 at 0.0085 0.4104 0.3316
F ×1 at 0.6910 0.8252 0.2620
F ×1 at 0.0457 0.1835 0.8198
Volume 224.9 Å³ per formula unit, formation energy −3.124 eV/atom

TmNbOs2
Space group Fm-3m (No. 225), 16 atoms in the conventional cell
Cell: a = 6.477 Å
Tm ×4 at 0.0000 0.0000 0.0000
Nb ×4 at 0.5000 0.5000 0.5000
Os ×8 at 0.7500 0.2500 0.7500
Volume 67.9 Å³ per formula unit, formation energy −0.219 eV/atom

Na2CaSn3Si2S4O24
Space group P1 (No. 1), 108 atoms in the conventional cell
Cell: a = 8.541 Å, b = 8.546 Å, c = 22.738 Å, α = 89.79 °, β = 89.29 °, γ = 60.34 °
Na: neighbours 5 to 6 O at 2.18–2.95 Å
Ca: neighbours 6 O at 2.14–2.52 Å
Si: neighbours 4 O at 1.57–1.66 Å
Sn: neighbours 6 O at 1.89–2.21 Å
S: neighbours 4 O at 1.42–1.51 Å
O: neighbours 0 to 1 S at 1.42–1.51 Å, 0 to 1 Sn at 1.89–2.21 Å, 0 to 1 Si at 1.57–1.66 Å, 0 to 1 Ca at 2.14–2.52 Å, 0 to 2 Na at 2.18–2.95 Å
Volume 480.7 Å³ per formula unit, formation energy −2.074 eV/atom

NaMg2Fe3H18P4O26
Space group P1 (No. 1), 108 atoms in the conventional cell
Cell: a = 9.368 Å, b = 10.161 Å, c = 12.167 Å, α = 89.38 °, β = 89.03 °, γ = 86.60 °
Na: neighbours 6 O at 2.22–2.73 Å
Mg: neighbours 5 to 7 O at 1.98–2.27 Å
Fe: neighbours 4 to 6 O at 1.90–2.50 Å
P: neighbours 0 to 1 H at 1.37 Å, 3 to 4 O at 1.49–1.68 Å
H: neighbours 0 to 1 O at 0.96–1.01 Å, 0 to 1 P at 1.37 Å
O: neighbours 0 to 2 H at 0.96–1.01 Å, 0 to 1 O at 1.33–1.49 Å, 0 to 1 Mg at 1.98–2.27 Å, 0 to 2 P at 1.49–1.68 Å, 0 to 2 Fe at 1.90–2.50 Å, 0 to 1 Na at 2.22–2.73 Å
Volume 577.9 Å³ per formula unit, formation energy −1.465 eV/atom

Mg2As
Space group Immm (No. 71), 12 atoms in the conventional cell
Cell: a = 3.837 Å, b = 5.519 Å, c = 11.735 Å
Mg ×4 at 0.5000 0.0000 0.7997
Mg ×4 at 0.0000 0.7452 0.0000
As ×4 at 0.0000 0.0000 0.6437
Volume 62.1 Å³ per formula unit, formation energy −0.453 eV/atom

NiS2
Space group Ibam (No. 72), 12 atoms in the conventional cell
Cell: a = 4.437 Å, b = 7.364 Å, c = 6.545 Å
Ni ×4 at 0.0000 0.0000 0.2500
S ×8 at 0.6970 0.9239 0.5000
Volume 53.5 Å³ per formula unit, formation energy −0.240 eV/atom

Ca2Cu2O5
Space group Ima2 (No. 46), 36 atoms in the conventional cell
Cell: a = 15.073 Å, b = 5.324 Å, c = 5.286 Å
Ca ×8 at 0.8935 0.0134 0.4921
Cu ×4 at 0.0000 0.0000 0.9903
Cu ×4 at 0.7500 0.9353 0.0319
O ×8 at 0.5061 0.7512 0.2420
O ×8 at 0.8655 0.0293 0.9806
O ×4 at 0.7500 0.9077 0.3845
Volume 106.0 Å³ per formula unit, formation energy −1.704 eV/atom

Lu2TcAg
Space group Fm-3m (No. 225), 16 atoms in the conventional cell
Cell: a = 6.836 Å
Lu ×8 at 0.2500 0.2500 0.2500
Tc ×4 at 0.0000 0.5000 0.0000
Ag ×4 at 0.0000 0.0000 0.0000
Volume 79.9 Å³ per formula unit, formation energy −0.136 eV/atom

---

Relaxed crystal structures (±5 kJ/mol per atom)

### Cs3Cu2Bi5S10
Space group Pnnm (No. 58), 40 atoms in the conventional cell
Cell: a = 14.949 Å, b = 17.922 Å, c = 4.058 Å
Cs ×2 at 0.5000 0.0000 0.5000
Cs ×4 at 0.0232 0.2525 0.5000
Cu ×4 at 0.2813 0.2623 0.5000
Bi ×4 at 0.2105 0.9101 0.5000
Bi ×4 at 0.7446 0.8940 0.0000
Bi ×2 at 0.5000 0.5000 0.5000
S ×4 at 0.8620 0.3492 0.0000
S ×4 at 0.0959 0.8645 0.0000
S ×4 at 0.8870 0.9399 0.5000
S ×4 at 0.3220 0.9722 0.0000
S ×4 at 0.2936 0.7815 0.5000
Volume 543.6 Å³ per formula unit, formation energy -1221 kJ/mol

---

### KHI2F12
Space group I4/mcm (No. 140), 64 atoms in the conventional cell
Cell: a = 9.672 Å, c = 10.606 Å
K ×4 at 0.5000 0.5000 0.7500
H ×4 at 0.5000 0.0000 0.2500
I ×8 at 0.6590 0.1590 0.5000
F ×8 at 0.0000 0.5000 0.1430
F ×8 at 0.7931 0.2931 0.5000
F ×32 at 0.7814 0.0866 0.3767
Volume 248.0 Å³ per formula unit, formation energy -2758 kJ/mol

---

### Zr3V2Ga4
Space group Pnma (No. 62), 72 atoms in the conventional cell
Cell: a = 16.791 Å, b = 5.416 Å, c = 13.642 Å
Zr ×4 at 0.2094 0.2500 0.8138
Zr ×4 at 0.5653 0.2500 0.4691
Zr ×4 at 0.5581 0.2500 0.2310
Zr ×4 at 0.4659 0.7500 0.1470
Zr ×4 at 0.1745 0.7500 0.9719
Zr ×4 at 0.8506 0.2500 0.3180
V ×8 at 0.6301 0.4915 0.0418
V ×8 at 0.1882 0.4865 0.1614
Ga ×4 at 0.0157 0.7500 0.5513
Ga ×4 at 0.7197 0.2500 0.1782
Ga ×8 at 0.5658 0.5071 0.6586
Ga ×4 at 0.8079 0.7500 0.3924
Ga ×4 at 0.7412 0.2500 0.4879
Ga ×4 at 0.5608 0.7500 0.3768
Ga ×4 at 0.1240 0.7500 0.3000
Volume 155.1 Å³ per formula unit, formation energy -477 kJ/mol

---

### LiHg2Ga
Space group P1 (No. 1), 4 atoms in the conventional cell
Cell: a = 3.224 Å, b = 4.739 Å, c = 5.613 Å, α = 80.55 °, β = 73.78 °, γ = 70.13 °
Li ×1 at 0.0476 0.1666 0.7421
Ga ×1 at 0.4366 0.6398 0.4823
Hg ×1 at 0.7991 0.1046 0.2906
Hg ×1 at 0.2167 0.5891 0.9850
Volume 77.2 Å³ per formula unit, formation energy -64 kJ/mol

---

### K5As3O10
Space group P2_12_12_1 (No. 19), 72 atoms in the conventional cell
Cell: a = 7.908 Å, b = 7.920 Å, c = 19.116 Å
K ×4 at 0.2807 0.9775 0.9853
K ×4 at 0.2037 0.9973 0.2799
K ×4 at 0.7514 0.9994 0.9985
K ×4 at 0.7537 0.0134 0.2441
K ×4 at 0.9927 0.2391 0.8727
As ×4 at 0.4817 0.7674 0.1435
As ×4 at 0.0300 0.2224 0.1028
As ×4 at 0.0771 0.8200 0.1254
O ×4 at 0.8355 0.2184 0.1349
O ×4 at 0.0319 0.2163 0.0156
O ×4 at 0.6578 0.1316 0.8652
O ×4 at 0.1388 0.0324 0.1310
O ×4 at 0.5411 0.9404 0.1022
O ×4 at 0.9721 0.7830 0.0532
O ×4 at 0.0777 0.9108 0.8785
O ×4 at 0.7716 0.7738 0.8891
O ×4 at 0.4632 0.7912 0.2299
O ×4 at 0.4994 0.2313 0.7025
Volume 299.3 Å³ per formula unit, formation energy -3319 kJ/mol

---

### MgMo2W2Te2Se4S2
Space group P1 (No. 1), 13 atoms in the conventional cell
Cell: a = 3.303 Å, b = 3.302 Å, c = 38.638 Å, α = 89.25 °, β = 88.19 °, γ = 60.01 °
Mg ×1 at 0.4484 0.7794 0.2041
Te ×1 at 0.5195 0.7745 0.0258
Te ×1 at 0.4812 0.7785 0.1235
Mo ×1 at 0.1670 0.4431 0.0747
Mo ×1 at 0.7350 0.1204 0.3122
W ×1 at 0.3381 0.8018 0.4734
W ×1 at 0.6104 0.1388 0.6413
Se ×1 at 0.2602 0.8073 0.6843
Se ×1 at 0.6883 0.1332 0.4304
Se ×1 at 0.6546 0.1370 0.5165
Se ×1 at 0.2939 0.8036 0.5982
S ×1 at 0.3864 0.7888 0.3512
S ×1 at 0.4170 0.7853 0.2730
Volume 364.8 Å³ per formula unit, formation energy -660 kJ/mol